# Reactions of solids, 0 K (computed)

8 ThO2 + Y2O3 = Y2Th8O19   31 ± 11 kcal/mol
3 ZnS + Na2S = Na2Zn3S4   10 ± 5 kcal/mol

Ag2S + 5 Pr2S3 → 2 AgPr5S8   23 ± 60 kJ/mol
5 Na2O + La2O3 → 2 Na5LaO4   70 ± 30 kJ/mol
3 CsF + AsF3 → Cs3AsF6   15 ± 7 kJ/mol
5 In2S3 + Cs2S → 2 CsIn5S8   -240 ± 60 kJ/mol

AgF + TaF5 → AgTaF6   -78 ± 6 kJ/mol
MnS + HgS → HgMnS2   9 ± 9 kJ/mol
3 CsBr + 2 BiBr3 → Cs3Bi2Br9   -103 ± 10 kJ/mol
SnS2 + K2S → K2SnS3   -126 ± 13 kJ/mol
AlF3 + CoF2 → CoAlF5   25 ± 5 kJ/mol
2 KF + BiF3 → K2BiF5   -52 ± 6 kJ/mol
2 BiBr3 + 3 RbBr → Rb3Bi2Br9   -70 ± 10 kJ/mol
2 Ta2O5 + Na2O → Na2Ta4O11   -347 ± 30 kJ/mol
Li3N + Mg3N2 → 3 LiMgN   -67 ± 30 kJ/mol
TiO2 + Tb2O3 → Tb2TiO5   -65 ± 13 kJ/mol